Mixtures of solids and their lowest-energy products at 0 K (calculated)

TiTe2 + Er2Te3: no products of lower energy found
12 GeSe2 + 17 Nd2Se3 ⟶ Nd10Se19 + 4 Nd6Ge3Se14   -226 ± 120 kJ/mol
ScN + La: no products of lower energy found
RbI + TbI3: no products of lower energy found
4 CeS2 + 3 Ni ⟶ 2 Ce2S3 + Ni3S2   -150 ± 50 kJ/mol
GeI4 + TbI3: no products of lower energy found
NaBr + NdBr3: no products of lower energy found
SiBr4 + PBr5: no products of lower energy found

* * *

TiTe2 + ZnTe: no products of lower energy found

SnF2 + Hg: no products of lower energy found

FeI2 + Ir: no products of lower energy found

Tb2Te3 + BaTe → BaTb2Te4
Formation energies (eV): Tb2Te3 -8.16; BaTe -4.20; BaTb2Te4 -12.66.
ΔE = 1×(-12.66) − 1×(-8.16) − 1×(-4.20) = -0.30 ± 0.2 eV